# Relaxed crystal structures (calculated, ±5 kJ/mol per atom)

Tb2ZrAl9
Space group P4/mmm (No. 123), 12 atoms in the conventional cell
Cell: a = 4.182 Å, c = 12.524 Å
Tb ×2 at 0.5000 0.5000 0.3295; neighbours 12 Al at 2.96–2.99 Å, 1 Zr at 4.13 Å, 5 Tb at 4.18–4.27 Å
Zr ×1 at 0.5000 0.5000 0.0000; neighbours 12 Al at 2.91–2.96 Å, 2 Tb at 4.13 Å, 4 Zr at 4.18 Å
Al ×1 at 0.0000 0.0000 0.0000; neighbours 8 Al at 2.91 Å, 4 Zr at 2.96 Å
Al ×2 at 0.0000 0.0000 0.3308; neighbours 4 Tb at 2.96 Å, 8 Al at 2.98 Å
Al ×4 at 0.0000 0.5000 0.1615; neighbours 8 Al at 2.91–2.98 Å, 2 Zr at 2.91 Å, 2 Tb at 2.97 Å
Al ×2 at 0.0000 0.5000 0.5000; neighbours 8 Al at 2.96–2.98 Å, 4 Tb at 2.99 Å
Volume 219.0 Å³ per formula unit, formation energy -561 kJ/mol

TcAl3
Space group I4/mmm (No. 139), 8 atoms in the conventional cell
Cell: a = 3.806 Å, c = 7.998 Å
Al ×4 at 0.0000 0.5000 0.2500; neighbours 8 Al at 2.69–2.76 Å, 4 Tc at 2.76 Å
Al ×2 at 0.0000 0.0000 0.5000; neighbours 4 Tc at 2.69 Å, 8 Al at 2.76 Å
Tc ×2 at 0.0000 0.0000 0.0000; neighbours 12 Al at 2.69–2.76 Å
Volume 57.9 Å³ per formula unit, formation energy -120 kJ/mol
Same arrangement of atoms: TmPu3, Mg3Cr, La3Eu, Pd3Cu

TcAl6
Space group Cmcm (No. 63), 28 atoms in the conventional cell
Cell: a = 7.575 Å, b = 6.571 Å, c = 8.962 Å
Al ×8 at 0.3241 0.5000 0.0000; neighbours 2 Tc at 2.62 Å, 9 Al at 2.66–2.94 Å
Al ×8 at 0.5000 0.1333 0.6004; neighbours 1 Tc at 2.51 Å, 10 Al at 2.51–2.96 Å
Al ×8 at 0.6809 0.2100 0.2500; neighbours 2 Tc at 2.59–2.65 Å, 9 Al at 2.74–2.96 Å
Tc ×4 at 0.5000 0.5445 0.2500; neighbours 10 Al at 2.51–2.65 Å
Volume 111.5 Å³ per formula unit, formation energy -190 kJ/mol

Tc2Al
Space group I4/mmm (No. 139), 6 atoms in the conventional cell
Cell: a = 2.964 Å, c = 9.489 Å
Al ×2 at 0.5000 0.5000 0.5000; neighbours 10 Tc at 2.64–3.14 Å, 4 Al at 2.96 Å
Tc ×4 at 0.0000 0.0000 0.6690; neighbours 9 Tc at 2.60–3.21 Å, 5 Al at 2.64–3.14 Å
Volume 41.7 Å³ per formula unit, formation energy -121 kJ/mol
Same arrangement of atoms: Zr2Pd, Ti2Pd, Re2Al

TiTc2Al
Space group Fm-3m (No. 225), 16 atoms in the conventional cell
Cell: a = 6.131 Å
Ti ×4 at 0.0000 0.5000 0.0000; neighbours 8 Tc at 2.65 Å, 6 Al at 3.07 Å
Al ×4 at 0.5000 0.5000 0.0000; neighbours 8 Tc at 2.65 Å, 6 Ti at 3.07 Å
Tc ×8 at 0.2500 0.7500 0.2500; neighbours 4 Al at 2.65 Å, 4 Ti at 2.65 Å, 6 Tc at 3.07 Å
Volume 57.6 Å³ per formula unit, formation energy -142 kJ/mol
Same arrangement of atoms: LiPt2Si, ScPt2Sn, YbAgAu2, YbDyPd2

Zr2TcAl
Space group Fm-3m (No. 225), 16 atoms in the conventional cell
Cell: a = 6.646 Å
Zr ×8 at 0.7500 0.7500 0.7500; neighbours 4 Al at 2.88 Å, 4 Tc at 2.88 Å, 6 Zr at 3.32 Å
Al ×4 at 0.5000 0.5000 0.0000; neighbours 8 Zr at 2.88 Å, 6 Tc at 3.32 Å
Tc ×4 at 0.0000 0.0000 0.5000; neighbours 8 Zr at 2.88 Å, 6 Al at 3.32 Å
Volume 73.4 Å³ per formula unit, formation energy -152 kJ/mol
Same arrangement of atoms: ScCuHg2, TiTaMo2, Tm2OsCu, MgAu2Al